Lowest-energy products of mixtures of solids, 0 K (calculated, from a machine-learned potential)

CsI + NdI3: no products of lower energy found
SiS2 + 4 Pt ⟶ 2 PtS + Pt2Si   -109 ± 20 kJ/mol
HfF4 + FeF2: no products of lower energy found
MoO3 + UO3 ⟶ UMoO6   -15 ± 13 kJ/mol
2 CsF + Sm ⟶ 2 Cs + SmF2   -70 ± 10 kJ/mol
Ga2O3 + PbO2: no products of lower energy found
2 AuBr3 + 3 PBr3 ⟶ 2 Au + 3 PBr5   -21 ± 40 kJ/mol
6 PbSe2 + 6 Pt ⟶ 6 PbSe + Pt5Se4 + PtSe2   -387 ± 90 kJ/mol


Polymorphs of Cs2ZnI4 (±7 meV/atom)

1) Pnma, 311.8 Å³ per formula unit, relative energy 0 meV/atom; a = 10.708 Å, b = 8.174 Å, c = 14.248 Å
   Cs: 9 to 11 I at 3.75–4.70 Å
   Zn: 4 I at 2.60–2.61 Å
   I: 1 Zn at 2.60–2.61 Å, 5 Cs at 3.75–4.70 Å
2) Pna2_1, 311.6 Å³ per formula unit, relative energy 0 meV/atom; a = 32.171 Å, b = 14.208 Å, c = 8.180 Å
   Cs: 9 to 11 I at 3.76–4.85 Å
   Zn: 4 I at 2.59–2.61 Å
   I: 1 Zn at 2.59–2.61 Å, 5 Cs at 3.76–4.85 Å


Reaction energies between solids at 0 K

2 CsI + ZnSe ⟶ Cs2Se + ZnI2
Formation energies (kcal/mol): CsI -83; ZnSe -43; Cs2Se -89; ZnI2 -52.
ΔE = 1×(-89) + 1×(-52) − 2×(-83) − 1×(-43) = 68 ± 4 kcal/mol

2 NaCl + CdI2 ⟶ 2 NaI + CdCl2
Formation energies (kcal/mol): NaCl -98.7; CdI2 -49.1; NaI -69.3; CdCl2 -94.2.
ΔE = 2×(-69.3) + 1×(-94.2) − 2×(-98.7) − 1×(-49.1) ≈ 14 ± 1.2 kcal/mol

K2O + 2 AgF ⟶ 2 KF + Ag2O
Formation energies (kcal/mol): K2O -83.7; AgF -48.8; KF -135.8; Ag2O -8.3.
ΔE = 2×(-135.8) + 1×(-8.3) − 1×(-83.7) − 2×(-48.8) ≈ -99 ± 3 kcal/mol

MgTe + SrS ⟶ MgS + SrTe
Formation energies (kcal/mol): MgTe -49.60; SrS -114.63; MgS -80.51; SrTe -93.24.
ΔE = 1×(-80.51) + 1×(-93.24) − 1×(-49.60) − 1×(-114.63) ≈ -10 ± 3 kcal/mol